Crystal structures (calculated, machine-learned potential, ±0.03 eV/atom)

### MgZn2Fe4O8
Space group C2/m (No. 12), 30 atoms in the conventional cell
Cell: a = 15.555 Å, b = 2.923 Å, c = 8.334 Å, β = 122.31 °
Mg ×2 at 0.0000 0.5000 0.0000; neighbours 6 O at 2.13–2.15 Å
Zn ×4 at 0.2919 0.0000 0.8324; neighbours 5 O at 2.06–2.12 Å
Fe ×4 at 0.0859 0.5000 0.7738; neighbours 5 O at 1.94–2.26 Å
Fe ×4 at 0.1487 0.0000 0.4586; neighbours 6 O at 1.95–2.11 Å
O ×4 at 0.8663 0.0000 0.3109; neighbours 3 Fe at 1.94–2.05 Å, 1 Zn at 2.08 Å
O ×4 at 0.9377 0.5000 0.7022; neighbours 3 Fe at 1.95–2.05 Å, 1 Mg at 2.13 Å
O ×4 at 0.5995 0.5000 0.9935; neighbours 2 Zn at 2.12 Å, 2 Mg at 2.15 Å, 2 Fe at 2.26 Å
O ×4 at 0.2570 0.5000 0.6323; neighbours 3 Fe at 1.98–2.11 Å, 2 Zn at 2.06 Å
Volume 160.1 Å³ per formula unit, formation energy -1.673 eV/atom

### RbNO3
Space group R3m (No. 160), 15 atoms in the conventional cell
Cell: a = 5.630 Å, c = 9.067 Å
Rb ×3 at 0.3333 0.6667 0.1918; neighbours 9 O at 2.90–2.99 Å
N ×3 at 0.3333 0.6667 0.6281; neighbours 3 O at 1.25 Å
O ×9 at 0.1283 0.8717 0.9602; neighbours 1 N at 1.25 Å, 3 Rb at 2.90–2.99 Å
Volume 83.0 Å³ per formula unit, formation energy -1.050 eV/atom

### Mg14NiFeO16
Space group Pmmm (No. 47), 32 atoms in the conventional cell
Cell: a = 4.189 Å, b = 8.385 Å, c = 8.385 Å
Mg ×1 at 0.0000 0.5000 0.0000; neighbours 6 O at 2.06–2.10 Å
Mg ×1 at 0.0000 0.5000 0.5000; neighbours 6 O at 2.09 Å
Mg ×2 at 0.5000 0.0000 0.2524; neighbours 6 O at 2.08–2.12 Å
Mg ×2 at 0.5000 0.5000 0.2503; neighbours 6 O at 2.09 Å
Mg ×2 at 0.5000 0.2511 0.0000; neighbours 6 O at 2.09–2.11 Å
Mg ×2 at 0.5000 0.2490 0.5000; neighbours 6 O at 2.09–2.10 Å
Mg ×4 at 0.0000 0.2497 0.2508; neighbours 6 O at 2.09 Å
Fe ×1 at 0.0000 0.0000 0.0000; neighbours 6 O at 2.09–2.13 Å
Ni ×1 at 0.0000 0.0000 0.5000; neighbours 6 O at 2.07–2.11 Å
O ×2 at 0.0000 0.2541 0.0000; neighbours 5 Mg at 2.06–2.10 Å, 1 Fe at 2.13 Å
O ×2 at 0.0000 0.2512 0.5000; neighbours 5 Mg at 2.09 Å, 1 Ni at 2.11 Å
O ×4 at 0.5000 0.2492 0.2499; neighbours 6 Mg at 2.09 Å
O ×1 at 0.5000 0.0000 0.0000; neighbours 2 Fe at 2.09 Å, 4 Mg at 2.11 Å
O ×1 at 0.5000 0.0000 0.5000; neighbours 4 Mg at 2.08 Å, 2 Ni at 2.09 Å
O ×1 at 0.5000 0.5000 0.0000; neighbours 6 Mg at 2.09 Å
O ×1 at 0.5000 0.5000 0.5000; neighbours 6 Mg at 2.09 Å
O ×2 at 0.0000 0.0000 0.2534; neighbours 1 Ni at 2.07 Å, 4 Mg at 2.09 Å, 1 Fe at 2.12 Å
O ×2 at 0.0000 0.5000 0.2507; neighbours 6 Mg at 2.09 Å
Volume 294.5 Å³ per formula unit, formation energy -2.902 eV/atom

### MoPCl9
Space group P-1 (No. 2), 22 atoms in the conventional cell
Cell: a = 6.772 Å, b = 8.835 Å, c = 9.358 Å, α = 100.27 °, β = 96.05 °, γ = 96.29 °
Mo ×2 at 0.8813 0.3676 0.3252; neighbours 6 Cl at 2.30–2.50 Å
P ×2 at 0.5464 0.1877 0.7777; neighbours 4 Cl at 1.93 Å
Cl ×2 at 0.6635 0.9023 0.1253; neighbours 1 P at 1.94 Å
Cl ×2 at 0.2219 0.4841 0.4474; neighbours 2 Mo at 2.49 Å
Cl ×2 at 0.0784 0.8388 0.5556; neighbours 1 Mo at 2.33 Å
Cl ×2 at 0.9928 0.7678 0.8796; neighbours 1 Mo at 2.36 Å
Cl ×2 at 0.1206 0.4125 0.7815; neighbours 1 Mo at 2.34 Å
Cl ×2 at 0.4492 0.7182 0.7635; neighbours 1 Mo at 2.30 Å
Cl ×2 at 0.4382 0.1968 0.5801; neighbours 1 P at 1.93 Å
Cl ×2 at 0.7591 0.0572 0.7702; neighbours 1 P at 1.94 Å
Cl ×2 at 0.6515 0.3932 0.8847; neighbours 1 P at 1.93 Å
Volume 271.6 Å³ per formula unit, formation energy -0.896 eV/atom